Crystal structures (computed, ±0.05 eV per atom)

MgNiMoP2O9
Space group Pnma (No. 62), 56 atoms in the conventional cell
Cell: a = 13.902 Å, b = 6.370 Å, c = 7.352 Å
Mg ×4 at 0.7947 0.2500 0.4403
Ni ×4 at 0.0000 0.0000 0.5000
Mo ×4 at 0.8809 0.2500 0.8592
P ×4 at 0.9236 0.7500 0.8500
P ×4 at 0.6861 0.2500 0.8698
O ×8 at 0.3698 0.5434 0.1262
O ×4 at 0.4689 0.7500 0.8374
O ×4 at 0.9322 0.2500 0.6250
O ×4 at 0.7523 0.2500 0.6997
O ×8 at 0.3549 0.9340 0.6229
O ×4 at 0.2617 0.2500 0.4754
O ×4 at 0.4958 0.2500 0.4909
Volume 162.8 Å³ per formula unit, formation energy -32.26 eV per formula unit

CsRb2YCl6
Space group Fm-3m (No. 225), 40 atoms in the conventional cell
Cell: a = 11.577 Å
Cs ×4 at 0.0000 0.5000 0.0000
Rb ×8 at 0.2500 0.2500 0.7500
Y ×4 at 0.5000 0.0000 0.5000
Cl ×24 at 0.7252 0.5000 0.0000
Volume 387.9 Å³ per formula unit, formation energy -23.74 eV per formula unit

W2AlC
Space group P6_3/mmc (No. 194), 8 atoms in the conventional cell
Cell: a = 2.943 Å, c = 13.911 Å
Al ×2 at 0.6667 0.3333 0.2500
W ×4 at 0.6667 0.3333 0.9073
C ×2 at 0.0000 0.0000 0.0000
Volume 52.2 Å³ per formula unit, formation energy 0.05 eV per formula unit

Tl2Mo3SeO12
Space group P31c (No. 159), 36 atoms in the conventional cell
Cell: a = 7.261 Å, c = 11.739 Å
Tl ×2 at 0.3333 0.6667 0.1614
Tl ×2 at 0.6667 0.3333 0.2653
Mo ×6 at 0.3400 0.1318 0.9341
Se ×2 at 0.0000 0.0000 0.1987
O ×6 at 0.4104 0.2026 0.0732
O ×6 at 0.2456 0.1253 0.7602
O ×6 at 0.5481 0.0860 0.8834
O ×6 at 0.1215 0.8696 0.9491
Volume 268.0 Å³ per formula unit, formation energy -29.76 eV per formula unit